# Relaxed crystal structure (computed, from a machine-learned potential, ±0.03 eV per atom)

CuAgIn2Te4
Space group I-4 (No. 82), 16 atoms in the conventional cell
Cell: a = 6.296 Å, c = 12.575 Å
In ×2 at 0.0000 0.5000 0.2500; neighbours 4 Te at 2.78 Å
In ×2 at 0.0000 0.0000 0.5000; neighbours 4 Te at 2.79 Å
Cu ×2 at 0.0000 0.0000 0.0000; neighbours 4 Te at 2.59 Å
Ag ×2 at 0.5000 0.0000 0.2500; neighbours 4 Te at 2.75 Å
Te ×8 at 0.7348 0.7382 0.3801; neighbours 1 Cu at 2.59 Å, 1 Ag at 2.75 Å, 2 In at 2.78 Å
Volume 249.3 Å³ per formula unit, formation energy -2.82 eV per formula unit
Same arrangement of atoms: AgCuIn2Se4

* * *

# Relaxed crystal structure (±0.03 eV/atom)

AgMgCu2Se2O10
Space group P1 (No. 1), 16 atoms in the conventional cell
Cell: a = 5.732 Å, b = 5.903 Å, c = 7.259 Å, α = 102.27 °, β = 100.44 °, γ = 113.67 °
Mg ×1 at 0.5622 0.5875 0.1670
Cu ×1 at 0.9996 0.4948 0.0015
Cu ×1 at 0.4942 0.9874 0.9809
Ag ×1 at 0.5885 0.1370 0.5540
Se ×1 at 0.9116 0.8060 0.6961
Se ×1 at 0.0815 0.1888 0.3110
O ×1 at 0.8011 0.0077 0.7855
O ×1 at 0.2660 0.0416 0.2770
O ×1 at 0.7603 0.6600 0.4616
O ×1 at 0.1048 0.3195 0.5346
O ×1 at 0.2352 0.9574 0.7422
O ×1 at 0.8179 0.5705 0.8021
O ×1 at 0.7711 0.9691 0.1867
O ×1 at 0.1868 0.4198 0.1999
O ×1 at 0.3176 0.6364 0.9594
O ×1 at 0.6873 0.3499 0.0571
Volume 209.9 Å³ per formula unit, formation energy -0.958 eV/atom